Crystal structures (calculated, machine-learned potential, ±0.7 kcal/mol per atom)

### Sr4Mn5O15
Space group Cc (No. 9), 96 atoms in the conventional cell
Cell: a = 17.668 Å, b = 5.230 Å, c = 13.224 Å, β = 115.76 °
Sr ×4 at 0.2965 0.0043 0.4488; neighbours 12 O at 2.51–3.00 Å
Sr ×4 at 0.0987 0.9912 0.6461; neighbours 12 O at 2.53–2.93 Å
Sr ×4 at 0.3973 0.5010 0.8444; neighbours 12 O at 2.50–2.99 Å
Sr ×4 at 0.1954 0.5008 0.0423; neighbours 12 O at 2.52–3.03 Å
Mn ×4 at 0.2983 0.9973 0.1938; neighbours 6 O at 1.76–2.17 Å
Mn ×4 at 0.1909 0.4963 0.7870; neighbours 6 O at 1.76–2.27 Å
Mn ×4 at 0.4908 0.9946 0.9922; neighbours 6 O at 1.76–2.22 Å
Mn ×4 at 0.0850 0.0013 0.3775; neighbours 6 O at 1.65–2.48 Å
Mn ×4 at 0.3933 0.5064 0.5901; neighbours 6 O at 1.78–2.19 Å
O ×4 at 0.0033 0.9987 0.2533; neighbours 2 Mn at 1.65–2.19 Å, 2 Sr at 2.63 Å
O ×4 at 0.4020 0.0018 0.8610; neighbours 2 Mn at 1.76–2.17 Å, 3 Sr at 2.59–2.63 Å
O ×4 at 0.2087 0.0021 0.0635; neighbours 2 Mn at 1.76–2.48 Å, 4 Sr at 2.60–2.64 Å
O ×4 at 0.3042 0.5019 0.4570; neighbours 2 Mn at 1.78–2.27 Å, 4 Sr at 2.61–2.66 Å
O ×4 at 0.1067 0.4863 0.6523; neighbours 2 Mn at 1.76–2.22 Å, 3 Sr at 2.56–2.64 Å
O ×4 at 0.2481 0.7834 0.2622; neighbours 2 Mn at 1.88 Å, 4 Sr at 2.51–3.03 Å
O ×4 at 0.6510 0.7481 0.8633; neighbours 2 Mn at 1.81–1.95 Å, 3 Sr at 2.52–2.93 Å
O ×4 at 0.9471 0.2846 0.0599; neighbours 2 Mn at 1.79–1.93 Å, 3 Sr at 2.66–2.99 Å
O ×4 at 0.0485 0.7624 0.4585; neighbours 2 Mn at 1.86–1.93 Å, 3 Sr at 2.54–2.73 Å
O ×4 at 0.3434 0.2854 0.6572; neighbours 2 Mn at 1.84–1.89 Å, 3 Sr at 2.50–2.91 Å
O ×4 at 0.8596 0.7257 0.1490; neighbours 2 Mn at 1.82–1.87 Å, 3 Sr at 2.67–2.99 Å
O ×4 at 0.2571 0.7160 0.7493; neighbours 2 Mn at 1.86–1.94 Å, 4 Sr at 2.50–2.91 Å
O ×4 at 0.5605 0.2585 0.9516; neighbours 2 Mn at 1.76–2.07 Å, 3 Sr at 2.54–2.89 Å
O ×4 at 0.1560 0.2324 0.3478; neighbours 2 Mn at 1.86–1.90 Å, 3 Sr at 2.55–2.74 Å
O ×4 at 0.4575 0.7052 0.5419; neighbours 2 Mn at 1.84–1.89 Å, 3 Sr at 2.53–3.00 Å
Volume 275.1 Å³ per formula unit, formation energy -1214 kcal/mol

---

### Sr2Mn2O5
Space group Ima2 (No. 46), 36 atoms in the conventional cell
Cell: a = 16.494 Å, b = 5.371 Å, c = 5.372 Å
Sr ×8 at 0.3902 0.9941 0.9899; neighbours 9 O at 2.44–2.81 Å
Mn ×4 at 0.2500 0.0686 0.5318; neighbours 4 O at 1.86–1.98 Å
Mn ×4 at 0.5000 0.5000 0.9904; neighbours 6 O at 1.90–2.33 Å
O ×4 at 0.2500 0.0950 0.8830; neighbours 2 Mn at 1.89–1.98 Å, 2 Sr at 2.44 Å
O ×8 at 0.0011 0.2493 0.7412; neighbours 2 Mn at 1.90 Å, 4 Sr at 2.62–2.63 Å
O ×8 at 0.3588 0.9917 0.4842; neighbours 2 Mn at 1.86–2.33 Å, 4 Sr at 2.66–2.81 Å
Volume 119.0 Å³ per formula unit, formation energy -537 kcal/mol

---

### Sr7Mn7O20
Space group P2/m (No. 10), 34 atoms in the conventional cell
Cell: a = 8.499 Å, b = 3.794 Å, c = 12.106 Å, β = 98.49 °
Sr ×2 at 0.9267 0.5000 0.1419; neighbours 12 O at 2.60–2.91 Å
Sr ×2 at 0.3555 0.5000 0.2839; neighbours 12 O at 2.59–2.90 Å
Sr ×1 at 0.5000 0.5000 0.0000; neighbours 12 O at 2.64–2.75 Å
Sr ×2 at 0.7669 0.5000 0.4223; neighbours 10 O at 2.57–2.68 Å
Mn ×2 at 0.2135 0.0000 0.0708; neighbours 6 O at 1.85–1.98 Å
Mn ×2 at 0.6407 0.0000 0.2130; neighbours 6 O at 1.84–1.96 Å
Mn ×2 at 0.0713 0.0000 0.3556; neighbours 5 O at 1.90–1.97 Å
Mn ×1 at 0.5000 0.0000 0.5000; neighbours 6 O at 1.89–1.92 Å
O ×2 at 0.2151 0.5000 0.0676; neighbours 2 Mn at 1.90 Å, 4 Sr at 2.64–2.73 Å
O ×2 at 0.4302 0.0000 0.1359; neighbours 2 Mn at 1.89 Å, 4 Sr at 2.64–2.75 Å
O ×2 at 0.5523 0.0000 0.3534; neighbours 2 Mn at 1.89–1.96 Å, 4 Sr at 2.59–2.68 Å
O ×2 at 0.8509 0.0000 0.2988; neighbours 2 Mn at 1.90–1.93 Å, 4 Sr at 2.58–2.83 Å
O ×2 at 0.1467 0.0000 0.2097; neighbours 2 Mn at 1.85–1.97 Å, 4 Sr at 2.66–2.70 Å
O ×2 at 0.6384 0.5000 0.2158; neighbours 2 Mn at 1.90 Å, 4 Sr at 2.58–2.73 Å
O ×2 at 0.7226 0.0000 0.0803; neighbours 2 Mn at 1.84–1.98 Å, 4 Sr at 2.60–2.75 Å
O ×2 at 0.2770 0.0000 0.4417; neighbours 2 Mn at 1.90–1.92 Å, 4 Sr at 2.57–2.84 Å
O ×1 at 0.5000 0.5000 0.5000; neighbours 2 Mn at 1.90 Å, 4 Sr at 2.58–2.72 Å
O ×2 at 0.0603 0.5000 0.3778; neighbours 2 Mn at 1.92 Å, 4 Sr at 2.63–2.91 Å
O ×1 at 0.0000 0.0000 0.0000; neighbours 2 Mn at 1.89 Å, 4 Sr at 2.69 Å
Volume 386.2 Å³ per formula unit, formation energy -2004 kcal/mol

---

### Sr32Mn32O79
Space group Amm2 (No. 38), 286 atoms in the conventional cell
Cell: a = 18.229 Å, b = 11.165 Å, c = 18.504 Å
Sr ×4 at 0.8679 0.0000 0.9987; neighbours 10 O at 2.58–2.98 Å
Sr ×4 at 0.3749 0.0000 0.9994; neighbours 10 O at 2.68–2.89 Å
Sr ×8 at 0.8795 0.2486 0.2492; neighbours 10 O at 2.63–2.94 Å
Sr ×8 at 0.3762 0.2487 0.2501; neighbours 10 O at 2.66–2.88 Å
Sr ×4 at 0.8577 0.0000 0.5025; neighbours 9 O at 2.46–3.09 Å
Sr ×4 at 0.3781 0.0000 0.5016; neighbours 10 O at 2.64–2.94 Å
Sr ×4 at 0.5000 0.7494 0.4108; neighbours 10 O at 2.67–2.81 Å
Sr ×4 at 0.0000 0.7372 0.4121; neighbours 9 O at 2.62–2.72 Å
Sr ×2 at 0.5000 0.0000 0.6619; neighbours 10 O at 2.68–2.84 Å
Sr ×2 at 0.0000 0.0000 0.6553; neighbours 10 O at 2.66–2.82 Å
Sr ×2 at 0.5000 0.0000 0.1600; neighbours 10 O at 2.69–2.77 Å
Sr ×2 at 0.0000 0.0000 0.1560; neighbours 10 O at 2.64–2.90 Å
Sr ×4 at 0.7505 0.0000 0.8384; neighbours 10 O at 2.67–2.92 Å
Sr ×8 at 0.7494 0.7494 0.5912; neighbours 10 O at 2.63–2.81 Å
Sr ×4 at 0.7490 0.0000 0.3373; neighbours 10 O at 2.68–2.97 Å
Mn ×8 at 0.6862 0.7507 0.4108; neighbours 5 O at 1.89–1.98 Å, 1 Mn at 2.40 Å
Mn ×8 at 0.1821 0.7511 0.4122; neighbours 5 O at 1.90–1.96 Å, 1 Mn at 2.40 Å
Mn ×4 at 0.6832 0.0000 0.6639; neighbours 5 O at 1.89–1.96 Å, 1 Mn at 2.40 Å
Mn ×4 at 0.1850 0.0000 0.6638; neighbours 5 O at 1.90–1.99 Å, 1 Mn at 2.40 Å
Mn ×4 at 0.6843 0.0000 0.1605; neighbours 5 O at 1.89–1.97 Å, 1 Mn at 2.40 Å
Mn ×4 at 0.1840 0.0000 0.1611; neighbours 5 O at 1.90–1.99 Å, 1 Mn at 2.40 Å
Mn ×4 at 0.4339 0.0000 0.8378; neighbours 5 O at 1.90–1.98 Å, 1 Mn at 2.41 Å
Mn ×4 at 0.9342 0.0000 0.8360; neighbours 5 O at 1.89–1.98 Å, 1 Mn at 2.40 Å
Mn ×8 at 0.4346 0.7501 0.5888; neighbours 5 O at 1.88–1.97 Å, 1 Mn at 2.39 Å
Mn ×8 at 0.9341 0.7514 0.5860; neighbours 5 O at 1.90–1.98 Å, 1 Mn at 2.40 Å
Mn ×4 at 0.4344 0.0000 0.3395; neighbours 5 O at 1.89–1.97 Å, 1 Mn at 2.39 Å
Mn ×4 at 0.9331 0.0000 0.3379; neighbours 4 O at 1.88 Å, 1 Mn at 2.44 Å
O ×4 at 0.5000 0.8894 0.7925; neighbours 2 Mn at 1.92 Å, 4 Sr at 2.68–2.86 Å
O ×4 at 0.0000 0.8895 0.7904; neighbours 2 Mn at 1.92 Å, 4 Sr at 2.66–2.81 Å
O ×4 at 0.5000 0.6406 0.5418; neighbours 2 Mn at 1.92 Å, 4 Sr at 2.69–2.88 Å
O ×4 at 0.0000 0.6406 0.5413; neighbours 2 Mn at 1.91 Å, 4 Sr at 2.62–2.98 Å
O ×4 at 0.5000 0.8894 0.2939; neighbours 2 Mn at 1.92 Å, 4 Sr at 2.67–2.85 Å
O ×4 at 0.0000 0.8892 0.2975; neighbours 2 Mn at 1.89 Å, 4 Sr at 2.72–2.90 Å
O ×4 at 0.5000 0.1382 0.5437; neighbours 2 Mn at 1.92 Å, 4 Sr at 2.68–2.82 Å
O ×4 at 0.0000 0.1378 0.5382; neighbours 2 Mn at 1.94 Å, 4 Sr at 2.66–3.09 Å
O ×8 at 0.7537 0.7608 0.3271; neighbours 2 Mn at 1.96–1.98 Å, 4 Sr at 2.68–2.92 Å
O ×4 at 0.7474 0.0000 0.5790; neighbours 2 Mn at 1.96–1.99 Å, 4 Sr at 2.46–2.81 Å
O ×4 at 0.7498 0.0000 0.0758; neighbours 2 Mn at 1.97–1.99 Å, 4 Sr at 2.58–2.80 Å
O ×8 at 0.7515 0.8602 0.4588; neighbours 2 Mn at 1.92 Å, 4 Sr at 2.62–2.94 Å
O ×8 at 0.7493 0.1105 0.7093; neighbours 2 Mn at 1.92 Å, 4 Sr at 2.69–2.94 Å
O ×8 at 0.7513 0.3611 0.4556; neighbours 2 Mn at 1.91 Å, 4 Sr at 2.67–2.89 Å
O ×8 at 0.7496 0.1103 0.2059; neighbours 2 Mn at 1.91 Å, 4 Sr at 2.63–2.94 Å
O ×2 at 0.5000 0.0000 0.9226; neighbours 2 Mn at 1.98 Å, 4 Sr at 2.69–2.79 Å
O ×2 at 0.0000 0.0000 0.9211; neighbours 2 Mn at 1.98 Å, 4 Sr at 2.65–2.80 Å
O ×4 at 0.5000 0.7459 0.6736; neighbours 2 Mn at 1.97 Å, 4 Sr at 2.66–2.84 Å
O ×4 at 0.0000 0.7488 0.6713; neighbours 2 Mn at 1.98 Å, 4 Sr at 2.63–2.82 Å
O ×2 at 0.5000 0.0000 0.4242; neighbours 2 Mn at 1.97 Å, 4 Sr at 2.64–2.81 Å
O ×8 at 0.8749 0.1252 0.8725; neighbours 2 Mn at 1.89 Å, 4 Sr at 2.68–2.74 Å
O ×8 at 0.3731 0.1256 0.8728; neighbours 2 Mn at 1.90 Å, 4 Sr at 2.67–2.79 Å
O ×8 at 0.8741 0.8749 0.6253; neighbours 2 Mn at 1.90 Å, 4 Sr at 2.68–2.74 Å
O ×8 at 0.3762 0.8748 0.6275; neighbours 2 Mn at 1.89 Å, 4 Sr at 2.67–2.77 Å
O ×8 at 0.8842 0.1240 0.3872; neighbours 2 Mn at 1.88–1.90 Å, 4 Sr at 2.59–2.97 Å
O ×8 at 0.3748 0.1248 0.3763; neighbours 2 Mn at 1.89 Å, 4 Sr at 2.70–2.75 Å
O ×8 at 0.8744 0.3744 0.6223; neighbours 2 Mn at 1.90 Å, 4 Sr at 2.69–2.76 Å
O ×8 at 0.3749 0.3751 0.6236; neighbours 2 Mn at 1.88 Å, 4 Sr at 2.69–2.76 Å
Volume 1883.0 Å³ per formula unit, formation energy -8110 kcal/mol

---

### Sr2MnTaO6
Space group P-1 (No. 2), 20 atoms in the conventional cell
Cell: a = 5.531 Å, b = 5.586 Å, c = 9.578 Å, α = 74.69 °, β = 74.49 °, γ = 61.22 °
Sr ×2 at 0.1380 0.1125 0.6248; neighbours 12 O at 2.58–3.05 Å
Sr ×2 at 0.6081 0.6452 0.1261; neighbours 12 O at 2.53–3.08 Å
Ta ×2 at 0.7672 0.7293 0.7501; neighbours 6 O at 1.92–2.02 Å
Mn ×1 at 0.0000 0.0000 0.0000; neighbours 6 O at 1.92–2.16 Å
Mn ×1 at 0.5000 0.5000 0.5000; neighbours 6 O at 1.93–2.17 Å
O ×2 at 0.8387 0.3667 0.3598; neighbours 1 Mn at 1.93 Å, 1 Ta at 2.02 Å, 4 Sr at 2.58–3.05 Å
O ×2 at 0.4067 0.8023 0.8690; neighbours 1 Ta at 1.92 Å, 1 Mn at 2.16 Å, 4 Sr at 2.53–3.06 Å
O ×2 at 0.3662 0.9092 0.3693; neighbours 1 Ta at 1.93 Å, 1 Mn at 2.17 Å, 4 Sr at 2.70–2.83 Å
O ×2 at 0.9249 0.3381 0.8606; neighbours 1 Mn at 1.93 Å, 1 Ta at 2.02 Å, 4 Sr at 2.59–3.08 Å
O ×2 at 0.3099 0.4126 0.3933; neighbours 1 Mn at 1.93 Å, 1 Ta at 1.98 Å, 4 Sr at 2.62–3.05 Å
O ×2 at 0.8485 0.8728 0.8921; neighbours 1 Mn at 1.92 Å, 1 Ta at 1.99 Å, 4 Sr at 2.63–3.01 Å
Volume 123.4 Å³ per formula unit, formation energy -710 kcal/mol

---

### Sr2MnTiO5
Space group Ima2 (No. 46), 36 atoms in the conventional cell
Cell: a = 15.897 Å, b = 5.566 Å, c = 5.514 Å
Sr ×8 at 0.6120 0.9896 0.0044; neighbours 9 O at 2.35–3.02 Å
Ti ×4 at 0.0000 0.5000 0.0042; neighbours 6 O at 1.92–2.00 Å
Mn ×4 at 0.7500 0.0609 0.4736; neighbours 4 O at 2.02–2.09 Å
O ×4 at 0.7500 0.1006 0.1092; neighbours 2 Mn at 2.02 Å, 2 Sr at 2.35 Å
O ×8 at 0.9936 0.2466 0.2619; neighbours 2 Ti at 1.92–2.00 Å, 4 Sr at 2.60–2.70 Å
O ×8 at 0.6236 0.9697 0.5222; neighbours 1 Ti at 1.97 Å, 1 Mn at 2.09 Å, 4 Sr at 2.57–3.02 Å
Volume 122.0 Å³ per formula unit, formation energy -631 kcal/mol

---

### Sr2MnTiO6
Space group Fm-3m (No. 225), 40 atoms in the conventional cell
Cell: a = 7.664 Å
Sr ×8 at 0.7500 0.7500 0.7500; neighbours 12 O at 2.71 Å
Ti ×4 at 0.0000 0.5000 0.5000; neighbours 6 O at 1.94 Å
Mn ×4 at 0.0000 0.0000 0.5000; neighbours 6 O at 1.89 Å
O ×24 at 0.0000 0.0000 0.7468; neighbours 1 Mn at 1.89 Å, 1 Ti at 1.94 Å, 4 Sr at 2.71 Å
Volume 112.5 Å³ per formula unit, formation energy -698 kcal/mol
Same arrangement of atoms: Sr2GdWO6, Sn2OsMoO6, Cs2TlYI6, ZnEu2WO6

---

### Sr2MnTiO6
Space group Pm-3m (No. 221), 40 atoms in the conventional cell
Cell: a = 7.675 Å
Sr ×8 at 0.2472 0.2472 0.2472; neighbours 12 O at 2.68–2.74 Å
Ti ×3 at 0.0000 0.5000 0.5000; neighbours 6 O at 1.91–1.95 Å
Ti ×1 at 0.5000 0.5000 0.5000; neighbours 6 O at 1.93 Å
Mn ×1 at 0.0000 0.0000 0.0000; neighbours 6 O at 1.91 Å
Mn ×3 at 0.0000 0.0000 0.5000; neighbours 6 O at 1.89–1.92 Å
O ×6 at 0.2493 0.0000 0.0000; neighbours 2 Mn at 1.91 Å, 4 Sr at 2.68 Å
O ×12 at 0.2459 0.0000 0.5000; neighbours 1 Mn at 1.89 Å, 1 Ti at 1.95 Å, 4 Sr at 2.71 Å
O ×6 at 0.2491 0.5000 0.5000; neighbours 2 Ti at 1.91 Å, 4 Sr at 2.74 Å
Volume 113.0 Å³ per formula unit, formation energy -694 kcal/mol